## Crystal structure (computed, from a machine-learned potential, ±0.7 kcal/mol per atom)

### V6O13
Space group Cmcm (No. 63), 76 atoms in the conventional cell
Cell: a = 19.698 Å, b = 11.826 Å, c = 3.697 Å
V ×8 at 0.1834 0.4041 0.7500; neighbours 6 O at 1.64–2.26 Å
V ×8 at 0.3161 0.3940 0.2500; neighbours 6 O at 1.65–2.25 Å
V ×4 at 0.0000 0.8978 0.2500; neighbours 6 O at 1.70–2.04 Å
V ×4 at 0.0000 0.4014 0.7500; neighbours 6 O at 1.84–2.02 Å
O ×8 at 0.3995 0.4045 0.2500; neighbours 2 V at 1.65–1.98 Å
O ×8 at 0.9000 0.4025 0.7500; neighbours 2 V at 1.64–1.97 Å
O ×4 at 0.0000 0.5727 0.7500; neighbours 3 V at 1.87–2.02 Å
O ×4 at 0.0000 0.9297 0.7500; neighbours 3 V at 1.89–2.04 Å
O ×8 at 0.7964 0.5740 0.7500; neighbours 4 V at 1.91–2.25 Å
O ×8 at 0.2973 0.5744 0.2500; neighbours 4 V at 1.92–2.26 Å
O ×8 at 0.8017 0.7542 0.2500; neighbours 2 V at 1.68–1.90 Å
O ×4 at 0.0000 0.7538 0.2500; neighbours 2 V at 1.70–1.84 Å
Volume 215.3 Å³ per formula unit, formation energy -1062 kcal/mol